Relaxed crystal structures (calculated, ±0.05 eV per atom)

Ho3Os4Si13
Space group Pm-3n (No. 223), 40 atoms in the conventional cell
Cell: a = 8.730 Å
Ho ×6 at 0.5000 0.0000 0.2500; neighbours 4 Os at 3.09 Å, 12 Si at 3.13–3.17 Å, 2 Ho at 4.37 Å
Si ×2 at 0.0000 0.0000 0.0000
Si ×24 at 0.2828 0.8616 0.0000; neighbours 2 Os at 2.41 Å, 1 Si at 2.42 Å, 3 Ho at 3.13–3.17 Å
Os ×8 at 0.2500 0.7500 0.2500; neighbours 6 Si at 2.41 Å, 3 Ho at 3.09 Å
Volume 332.7 Å³ per formula unit, formation energy -8.65 eV per formula unit
Same arrangement of atoms: Yb3Ir4Ge13, Lu3Ru4Ge13, Er3Ru4Ge13, Pr3Os4Ge13

---

Li4Mn3Fe3V2O16
Space group P1 (No. 1), 28 atoms in the conventional cell
Cell: a = 5.754 Å, b = 5.783 Å, c = 9.341 Å, α = 88.83 °, β = 89.64 °, γ = 60.97 °
Li ×1 at 0.6662 0.6843 0.8973; neighbours 4 O at 1.91–1.96 Å
Li ×1 at 0.9918 0.9947 0.9928; neighbours 4 O at 1.76–2.00 Å
Li ×1 at 0.0052 0.9894 0.4938; neighbours 4 O at 1.75–1.95 Å
Li ×1 at 0.3354 0.3344 0.3981; neighbours 4 O at 1.89–1.98 Å
Mn ×1 at 0.8268 0.8283 0.2138; neighbours 6 O at 1.87–2.00 Å
Mn ×1 at 0.1800 0.6534 0.7186; neighbours 6 O at 1.84–2.04 Å, 1 Mn at 2.80 Å
Mn ×1 at 0.6625 0.1802 0.7148; neighbours 6 O at 1.89–2.29 Å, 1 Mn at 2.80 Å
V ×1 at 0.6775 0.6664 0.4921; neighbours 6 O at 1.77–2.04 Å
V ×1 at 0.3216 0.3292 0.9915; neighbours 6 O at 1.74–2.06 Å
Fe ×1 at 0.3396 0.8165 0.2183; neighbours 6 O at 1.93–2.19 Å
Fe ×1 at 0.8149 0.3424 0.2167; neighbours 6 O at 1.93–2.15 Å
Fe ×1 at 0.1771 0.1640 0.7116; neighbours 6 O at 1.96–2.04 Å
O ×1 at 0.3377 0.8224 0.5983; neighbours 1 Li at 1.93 Å, 1 Mn at 1.96 Å, 1 V at 1.98 Å, 1 Fe at 2.04 Å
O ×1 at 0.5222 0.5182 0.3512; neighbours 1 Li at 1.89 Å, 2 Fe at 1.95 Å, 1 V at 2.02 Å
O ×1 at 0.6666 0.6772 0.1044; neighbours 1 Mn at 1.87 Å, 1 Li at 1.93 Å, 2 Fe at 1.96 Å
O ×1 at 0.9945 0.9951 0.3064; neighbours 1 Li at 1.75 Å, 1 Mn at 1.89 Å, 2 Fe at 1.93 Å
O ×1 at 0.9990 0.9857 0.8048; neighbours 1 Li at 1.76 Å, 2 Mn at 1.88 Å, 1 Fe at 1.96 Å
O ×1 at 0.8357 0.3224 0.5928; neighbours 1 Mn at 1.93 Å, 1 Li at 1.94 Å, 1 V at 1.96 Å, 1 Fe at 2.04 Å
O ×1 at 0.5316 0.9592 0.3414; neighbours 1 Mn at 1.91 Å, 1 Li at 1.98 Å, 1 V at 2.02 Å, 1 Fe at 2.04 Å
O ×1 at 0.9620 0.5294 0.3377; neighbours 1 Mn at 1.89 Å, 1 Li at 1.96 Å, 1 Fe at 2.03 Å, 1 V at 2.04 Å
O ×1 at 0.1667 0.1789 0.0862; neighbours 1 V at 1.74 Å, 1 Li at 2.00 Å, 2 Fe at 2.15–2.19 Å
O ×1 at 0.8506 0.7942 0.5906; neighbours 1 V at 1.77 Å, 1 Li at 1.95 Å, 2 Mn at 2.04–2.29 Å
O ×1 at 0.0370 0.4881 0.8378; neighbours 1 Mn at 1.88 Å, 1 Li at 1.95 Å, 1 V at 2.03 Å, 1 Fe at 2.04 Å
O ×1 at 0.4874 0.0506 0.8429; neighbours 1 Li at 1.91 Å, 1 Mn at 1.92 Å, 1 Fe at 2.00 Å, 1 V at 2.00 Å
O ×1 at 0.3402 0.3466 0.6074; neighbours 2 Mn at 1.88–1.90 Å, 1 Li at 1.96 Å, 1 Fe at 1.96 Å
O ×1 at 0.1525 0.6703 0.1003; neighbours 1 Li at 1.91 Å, 1 Mn at 1.96 Å, 1 Fe at 2.01 Å, 1 V at 2.02 Å
O ×1 at 0.4542 0.5150 0.8490; neighbours 2 Mn at 1.84–2.14 Å, 1 Li at 1.96 Å, 1 V at 2.06 Å
O ×1 at 0.6632 0.1641 0.0973; neighbours 1 Li at 1.93 Å, 1 V at 1.98 Å, 1 Mn at 2.00 Å, 1 Fe at 2.00 Å
Volume 271.7 Å³ per formula unit, formation energy -58.38 eV per formula unit

---

BaWF7
Space group P2_1/c (No. 14), 36 atoms in the conventional cell
Cell: a = 5.457 Å, b = 9.726 Å, c = 10.163 Å, β = 92.87 °
Ba ×4 at 0.1916 0.3245 0.5081; neighbours 12 F at 2.43–3.34 Å
W ×4 at 0.3360 0.6032 0.1861; neighbours 6 F at 1.83–1.93 Å
F ×4 at 0.3817 0.4685 0.8761; neighbours 1 W at 1.83 Å, 1 Ba at 3.34 Å
F ×4 at 0.1689 0.0555 0.6210; neighbours 1 W at 1.90 Å, 1 Ba at 2.86 Å
F ×4 at 0.0580 0.6938 0.2396; neighbours 1 W at 1.86 Å, 2 Ba at 2.97–3.08 Å
F ×4 at 0.6112 0.4651 0.6379; neighbours 1 W at 1.92 Å, 2 Ba at 2.78–2.92 Å
F ×4 at 0.2758 0.8027 0.5210; neighbours 1 W at 1.93 Å, 2 Ba at 2.84–3.19 Å
F ×4 at 0.5426 0.7546 0.2436; neighbours 1 W at 1.93 Å, 2 Ba at 2.95–3.08 Å
F ×4 at 0.1094 0.9619 0.1216; neighbours 2 Ba at 2.43–2.45 Å
Volume 134.7 Å³ per formula unit, formation energy -27.85 eV per formula unit

---

Ag7Pb3O9
Space group C2/m (No. 12), 76 atoms in the conventional cell
Cell: a = 14.063 Å, b = 10.071 Å, c = 8.727 Å, β = 112.84 °
Ag ×4 at 0.2500 0.7500 0.5000; neighbours 2 O at 2.12 Å
Ag ×8 at 0.5829 0.2373 0.1664; neighbours 2 O at 2.11 Å
Ag ×4 at 0.8375 0.0000 0.6740; neighbours 2 O at 2.11 Å
Ag ×4 at 0.7453 0.0000 0.2617; neighbours 3 O at 2.28 Å
Ag ×4 at 0.9261 0.0000 0.0804; neighbours 3 O at 2.28 Å
Ag ×4 at 0.4144 0.0000 0.5988; neighbours 3 O at 2.24–2.31 Å
Pb ×8 at 0.6655 0.1636 0.8359; neighbours 6 O at 2.15–2.21 Å
Pb ×4 at 0.5000 0.3306 0.5000; neighbours 6 O at 2.19 Å
O ×8 at 0.6275 0.1880 0.5666; neighbours 2 Ag at 2.12–2.31 Å, 2 Pb at 2.19–2.21 Å
O ×8 at 0.5386 0.3075 0.7689; neighbours 2 Ag at 2.12–2.29 Å, 2 Pb at 2.19 Å
O ×8 at 0.7099 0.1892 0.1049; neighbours 2 Ag at 2.11–2.29 Å, 2 Pb at 2.20 Å
O ×4 at 0.8983 0.0000 0.4871; neighbours 2 Ag at 2.12–2.28 Å, 2 Pb at 2.20 Å
O ×4 at 0.7732 0.0000 0.8555; neighbours 2 Ag at 2.11–2.28 Å, 2 Pb at 2.20 Å
O ×4 at 0.5644 0.0000 0.8210; neighbours 2 Pb at 2.15 Å, 1 Ag at 2.24 Å
Volume 284.8 Å³ per formula unit, formation energy -10.33 eV per formula unit

---

Cd4As2I3
Space group Pa-3 (No. 205), 72 atoms in the conventional cell
Cell: a = 12.961 Å
Cd ×24 at 0.0312 0.0024 0.2563; neighbours 2 As at 2.55–2.58 Å, 2 I at 2.97–3.33 Å
Cd ×8 at 0.2176 0.2176 0.2176; neighbours 1 As at 2.57 Å, 3 I at 2.92 Å
As ×8 at 0.1031 0.1031 0.1031; neighbours 4 Cd at 2.55–2.57 Å
As ×8 at 0.4463 0.4463 0.4463; neighbours 1 As at 2.41 Å, 3 Cd at 2.58 Å
I ×24 at 0.1879 0.4375 0.2569; neighbours 3 Cd at 2.92–3.33 Å
Volume 272.1 Å³ per formula unit, formation energy -3.93 eV per formula unit
Same arrangement of atoms: Hg4Sb2I3, Cd4Sb2I3, Hg4As2Br3, Cd4P2Br3

---

TaCl3
Space group Fd-3m (No. 227), 192 atoms in the conventional cell, origin choice 2
Cell: a = 19.631 Å
Ta ×48 at 0.3750 0.8750 0.9851; neighbours 5 Cl at 2.39–2.42 Å
Cl ×48 at 0.3750 0.8750 0.1067; neighbours 1 Ta at 2.39 Å
Cl ×96 at 0.2525 0.9975 0.8754; neighbours 2 Ta at 2.42 Å
Volume 157.6 Å³ per formula unit, formation energy -5.31 eV per formula unit

Relaxed crystal structure (±0.03 eV/atom)

### Na5In2SiGe2P5O24
Space group P1 (No. 1), 117 atoms in the conventional cell
Cell: a = 8.605 Å, b = 8.638 Å, c = 21.651 Å, α = 90.13 °, β = 90.10 °, γ = 119.67 °
Na: neighbours 6 to 8 O at 2.20–3.01 Å
In: neighbours 6 O at 2.01–2.26 Å
Si: neighbours 4 O at 1.58–1.66 Å
Ge: neighbours 6 O at 1.78–2.06 Å
P: neighbours 4 O at 1.48–1.58 Å
O: neighbours 0 to 1 P at 1.48–1.58 Å, 0 to 1 In at 2.01–2.26 Å, 0 to 3 Na at 2.20–3.01 Å, 0 to 1 Ge at 1.78–2.06 Å, 0 to 1 Si at 1.58–1.66 Å
Volume 466.1 Å³ per formula unit, formation energy -2.404 eV/atom